# Mixtures of solids and their lowest-energy products at 0 K (calculated)

2 FeF3 + U -> Fe + FeF2 + UF4
Formation energies (kJ/mol): FeF3 −996.5; U 0.0; Fe 0.0; FeF2 −714.0; UF4 −1920.6.
ΔE = 1×(0.0) + 1×(−714.0) + 1×(−1920.6) − 2×(−996.5) − 1×(0.0) ≈ −642 ± 17 kJ/mol

3 Ag2S + 2 Rh -> 6 Ag + Rh2S3
Formation energies (kJ/mol): Ag2S −29.77; Rh 0.00; Ag 0.00; Rh2S3 −280.90.
ΔE = 6×(0.00) + 1×(−280.90) − 3×(−29.77) − 2×(0.00) ≈ −192 ± 40 kJ/mol

As2Se3 + 2 Gd ⟶ 2 As + Gd2Se3
Formation energies (kcal/mol): As2Se3 -16.2; Gd 0.0; As 0.0; Gd2Se3 -249.6.
ΔE = 2×(0.0) + 1×(-249.6) − 1×(-16.2) − 2×(0.0) ≈ -233 ± 6 kcal/mol

TaF5 + Cd: no products of lower energy found

2 PbSe2 + Ir ⟶ IrSe2 + 2 PbSe
Formation energies (kcal/mol): PbSe2 -22; Ir 0; IrSe2 -27; PbSe -23.
ΔE = 1×(-27) + 2×(-23) − 2×(-22) − 1×(0) = -29 ± 6 kcal/mol

P2O5 + Ag2O ⟶ 2 AgPO3
Formation energies (kcal/mol): P2O5 -363.7; Ag2O -8.3; AgPO3 -210.3.
ΔE = 2×(-210.3) − 1×(-363.7) − 1×(-8.3) ≈ -49 ± 4 kcal/mol

MnCl2 + Co: no products of lower energy found

HoF3 + SmF3: no products of lower energy found

GeO2 + Co: no products of lower energy found

ZnS + Gd2S3: no products of lower energy found

Sb2Se3 + MgSe: no products of lower energy found

AlI3 + SnI4: no products of lower energy found